Relaxed crystal structures (calculated, from a machine-learned potential, ±5 kJ/mol per atom)

Ag2DyTa5O15
Space group P2_12_12 (No. 18), 46 atoms in the conventional cell
Cell: a = 12.366 Å, b = 12.498 Å, c = 3.883 Å
Dy ×2 at 0.5000 0.0000 0.0140
Ta ×2 at 0.5000 0.5000 0.5508
Ta ×4 at 0.5769 0.2090 0.5027
Ta ×4 at 0.2879 0.0790 0.5072
Ag ×4 at 0.6588 0.6739 0.1021
O ×4 at 0.5838 0.1837 0.9995
O ×4 at 0.3106 0.0710 0.9987
O ×4 at 0.2208 0.2210 0.4981
O ×2 at 0.5000 0.5000 0.0240
O ×4 at 0.6097 0.0482 0.5016
O ×4 at 0.4315 0.1511 0.4842
O ×4 at 0.5052 0.3438 0.5066
O ×4 at 0.1611 0.9920 0.4911
Volume 300.0 Å³ per formula unit, formation energy -6203 kJ/mol

MoWTe2Se2
Space group P3m1 (No. 156), 12 atoms in the conventional cell
Cell: a = 3.392 Å, c = 36.214 Å
Te ×1 at 0.0000 0.0000 0.7108
Te ×1 at 0.3333 0.6667 0.4119
Te ×1 at 0.3333 0.6667 0.5143
Te ×1 at 0.0000 0.0000 0.6084
Mo ×1 at 0.0000 0.0000 0.1024
Mo ×1 at 0.3333 0.6667 0.2778
W ×1 at 0.0000 0.0000 0.4631
W ×1 at 0.3333 0.6667 0.6597
Se ×1 at 0.0000 0.0000 0.3227
Se ×1 at 0.3333 0.6667 0.0575
Se ×1 at 0.3333 0.6667 0.1474
Se ×1 at 0.0000 0.0000 0.2328
Volume 180.5 Å³ per formula unit, formation energy -229 kJ/mol
Same arrangement of atoms: MoWTe2S2

PrYZn2
Space group Fm-3m (No. 225), 16 atoms in the conventional cell
Cell: a = 7.232 Å
Pr ×4 at 0.0000 0.5000 0.0000
Y ×4 at 0.5000 0.5000 0.0000
Zn ×8 at 0.7500 0.2500 0.7500
Volume 94.6 Å³ per formula unit, formation energy -131 kJ/mol
Same arrangement of atoms: PmHoTl2, YbHoPt2, Mg2AcEu, YbSmAu2

* * *

Relaxed crystal structures (±3 kJ/mol per atom)

### Na5ErMo4O16
Space group I4_1/a (No. 88), 104 atoms in the conventional cell, origin choice 2
Cell: a = 11.314 Å, c = 11.304 Å
Na ×16 at 0.1199 0.5458 0.1558; neighbours 6 O at 2.29–2.47 Å
Na ×4 at 0.5000 0.7500 0.6250; neighbours 4 O at 2.41 Å
Er ×4 at 0.0000 0.2500 0.6250; neighbours 8 O at 2.34 Å
Mo ×16 at 0.6817 0.3432 0.6134; neighbours 4 O at 1.74–1.80 Å
O ×16 at 0.6792 0.4661 0.5208; neighbours 1 Mo at 1.74 Å, 2 Na at 2.29–2.42 Å
O ×16 at 0.6125 0.1893 0.0378; neighbours 1 Mo at 1.78 Å, 1 Er at 2.34 Å, 1 Na at 2.38 Å
O ×16 at 0.9174 0.0715 0.5612; neighbours 1 Mo at 1.80 Å, 1 Na at 2.33 Å, 1 Er at 2.34 Å
O ×16 at 0.4691 0.6024 0.7754; neighbours 1 Mo at 1.76 Å, 3 Na at 2.38–2.47 Å
Volume 361.8 Å³ per formula unit, formation energy −5920 kJ/mol
Same arrangement of atoms: Na5LuMo4O16, Na5LaW4O16, Na5YW4O16, Na5GdMo4O16

### NdTeCl
Space group P4/nmm (No. 129), 6 atoms in the conventional cell, origin choice 2
Cell: a = 4.408 Å, c = 8.087 Å
Nd ×2 at 0.7500 0.7500 0.7605; neighbours 4 Cl at 2.93 Å, 5 Te at 3.21–3.28 Å
Te ×2 at 0.7500 0.7500 0.3640; neighbours 5 Nd at 3.21–3.28 Å
Cl ×2 at 0.7500 0.2500 0.0000; neighbours 4 Nd at 2.93 Å
Volume 78.6 Å³ per formula unit, formation energy −628 kJ/mol

### Cu2AsO6
Space group Pmm2 (No. 25), 9 atoms in the conventional cell
Cell: a = 2.900 Å, b = 8.289 Å, c = 4.597 Å
Cu ×2 at 0.5000 0.3177 0.0374; neighbours 5 O at 1.87–2.10 Å
As ×1 at 0.0000 0.0000 0.4189; neighbours 4 O at 1.64–1.78 Å
O ×1 at 0.5000 0.0000 0.6426; neighbours 2 As at 1.78 Å
O ×1 at 0.5000 0.5000 0.2773; neighbours 2 Cu at 1.87 Å
O ×2 at 0.0000 0.1678 0.2288; neighbours 1 As at 1.64 Å, 2 Cu at 2.10 Å
O ×2 at 0.0000 0.3663 0.7923; neighbours 2 Cu at 1.88 Å
Volume 110.5 Å³ per formula unit, formation energy −310 kJ/mol